Relaxed crystal structure (computed, from a machine-learned potential, ±0.03 eV/atom)

### Mg6MnSnO8
Space group Cm (No. 8), 32 atoms in the conventional cell
Cell: a = 21.604 Å, b = 4.135 Å, c = 4.132 Å, β = 90.26 °
Mg ×2 at 0.0714 0.5000 0.4988; neighbours 6 O at 2.07–2.19 Å
Mg ×2 at 0.2645 0.5000 0.5034; neighbours 5 O at 1.98–2.08 Å
Mg ×2 at 0.4741 0.5000 0.4964; neighbours 5 O at 2.07–2.14 Å
Mg ×2 at 0.1724 0.0000 0.5011; neighbours 6 O at 2.07–2.23 Å
Mg ×2 at 0.4703 0.0000 0.9965; neighbours 5 O at 2.07–2.22 Å
Mg ×2 at 0.1722 0.5000 0.0011; neighbours 6 O at 2.07–2.23 Å
Mn ×2 at 0.0720 0.0000 0.9987; neighbours 6 O at 2.07–2.26 Å
Sn ×2 at 0.3180 0.0000 0.0045; neighbours 4 O at 2.26 Å
O ×2 at 0.4675 0.5000 0.9962; neighbours 4 Mg at 2.07 Å, 1 Mn at 2.26 Å
O ×2 at 0.1738 0.0000 0.0011; neighbours 4 Mg at 2.07 Å, 1 Mn at 2.20 Å
O ×2 at 0.4747 0.0000 0.4966; neighbours 5 Mg at 2.07–2.09 Å
O ×2 at 0.1729 0.5000 0.5011; neighbours 6 Mg at 1.98–2.19 Å
O ×2 at 0.0730 0.0000 0.4987; neighbours 2 Mn at 2.07 Å, 4 Mg at 2.07–2.15 Å
O ×2 at 0.2756 0.0000 0.5033; neighbours 3 Mg at 2.08–2.23 Å, 2 Sn at 2.26 Å
O ×2 at 0.0730 0.5000 0.9988; neighbours 4 Mg at 2.07–2.22 Å, 2 Mn at 2.07 Å
O ×2 at 0.2756 0.5000 0.0036; neighbours 3 Mg at 2.08–2.23 Å, 2 Sn at 2.26 Å
Volume 184.6 Å³ per formula unit, formation energy -2.630 eV/atom

---

Mn3SnO8 polymorphs (±7 meV/atom)

1) P6_3mc, 129.6 Å³ per formula unit, energy above the lowest 0 meV/atom; a = 5.685 Å, c = 9.258 Å
   Mn (0.832, 0.665, 0.713): 6 O at 1.90 Å
   Sn (0.667, 0.333, 0.992): 6 O at 2.01–2.11 Å
   O (0.841, 0.682, 0.104): 2 Mn at 1.90 Å, 1 Sn at 2.01 Å
   O (0.516, 0.484, 0.830): 2 Mn at 1.90 Å, 1 Sn at 2.11 Å
   O (0.667, 0.333, 0.607): 3 Mn at 1.91 Å
   O (0.000, 0.000, 0.815): 3 Mn at 1.90 Å

2) R-3m, 139.9 Å³ per formula unit, energy above the lowest 86 meV/atom; a = 5.662 Å, c = 15.118 Å
   Mn (0.500, 0.500, 0.000): 6 O at 1.91 Å
   Sn (0.667, 0.333, 0.833): 6 O at 2.07 Å
   O (0.000, 0.000, 0.731): 3 Mn at 1.91 Å
   O (0.820, 0.639, 0.928): 2 Mn at 1.91 Å, 1 Sn at 2.07 Å

3) P4_332, 139.6 Å³ per formula unit, energy above the lowest 79 meV/atom; a = 8.235 Å
   Mn (0.111, 0.139, 0.625): 6 O at 1.90 Å
   Sn (0.125, 0.875, 0.375): 6 O at 2.08 Å
   O (0.093, 0.125, 0.395): 2 Mn at 1.91 Å, 1 Sn at 2.08 Å
   O (0.119, 0.619, 0.881): 3 Mn at 1.90 Å

---

Mn3Sn polymorphs (±3 kJ/mol)

1) P6_3/mmc, 65.0 Å³ per formula unit, energy above the lowest 0.0 kJ/mol; a = 5.714 Å, c = 4.597 Å
   Mn (0.838, 0.675, 0.750): 8 Mn at 2.78–2.93 Å, 4 Sn at 2.85 Å
   Sn (0.667, 0.333, 0.250): 12 Mn at 2.85 Å

2) Fm-3m, 62.0 Å³ per formula unit, energy above the lowest 20.0 kJ/mol; a = 6.283 Å
   Mn (0.750, 0.250, 0.750): 4 Sn at 2.72 Å, 10 Mn at 2.72–3.14 Å
   Mn (0.500, 0.000, 0.500): 8 Mn at 2.72 Å, 6 Sn at 3.14 Å
   Sn (0.000, 0.500, 0.000): 14 Mn at 2.72–3.14 Å

---

Mg6MnSnO8 polymorphs (±7 meV/atom)

a) Cm, 184.6 Å³ per formula unit, energy above the lowest 0 meV/atom; a = 21.604 Å, b = 4.135 Å, c = 4.132 Å, β = 90.3 °
   Mg: 5 to 6 O at 1.98–2.23 Å
   Mn: 6 O at 2.07–2.26 Å
   Sn: 4 O at 2.26 Å
   O: 3 to 6 Mg at 1.98–2.23 Å, 0 to 2 Mn at 2.07–2.26 Å, 0 to 2 Sn at 2.26 Å

b) Pmm2, 172.1 Å³ per formula unit, energy above the lowest 68 meV/atom; a = 4.188 Å, b = 8.350 Å, c = 4.921 Å
   Mg: 5 O at 1.98–2.21 Å
   Mn: 5 O at 2.14–2.16 Å
   Sn: 6 O at 2.05–2.87 Å
   O: 2 to 5 Mg at 1.98–2.21 Å, 0 to 2 Mn at 2.14–2.16 Å, 0 to 2 Sn at 2.05–2.87 Å

---

Li5Mn3Sn2O10 polymorphs

A) P1, 199.3 Å³ per formula unit, energy above the lowest 0 meV/atom; a = 5.224 Å, b = 5.236 Å, c = 8.090 Å, α = 71.8 °, β = 72.3 °, γ = 79.2 °
   Li: 4 to 6 O at 1.98–2.45 Å
   Mn: 6 O at 1.94–2.34 Å
   Sn: 6 O at 2.00–2.11 Å
   O: 1 to 2 Sn at 2.00–2.11 Å, 1 to 4 Li at 1.98–2.45 Å, 0 to 3 Mn at 1.94–2.34 Å

B) P-1, 198.0 Å³ per formula unit, energy above the lowest 0 meV/atom; a = 5.253 Å, b = 5.254 Å, c = 7.955 Å, α = 101.3 °, β = 107.3 °, γ = 101.3 °
   Li: 6 O at 2.00–2.44 Å
   Mn: 6 O at 1.95–2.30 Å
   Sn: 6 O at 2.01–2.10 Å
   O: 1 to 2 Sn at 2.01–2.10 Å, 2 to 4 Li at 2.00–2.44 Å, 0 to 3 Mn at 1.95–2.30 Å

---

Mn2SnS4 polymorphs

A) Imma, 146.9 Å³ per formula unit, energy above the lowest 21 meV/atom; a = 7.404 Å, b = 7.549 Å, c = 10.510 Å
   Mn (0.500, 0.750, 0.143): 4 S at 2.39–2.47 Å
   Mn (0.250, 0.250, 0.250): 6 S at 2.55–2.59 Å
   Sn (0.000, 0.500, 0.000): 6 S at 2.49–2.59 Å
   S (0.239, 0.250, 0.004): 2 Mn at 2.47–2.59 Å, 2 Sn at 2.59 Å
   S (0.500, 0.018, 0.263): 3 Mn at 2.39–2.55 Å, 1 Sn at 2.49 Å
B) Cmmm, 140.3 Å³ per formula unit, energy above the lowest 0 meV/atom; a = 7.377 Å, b = 10.419 Å, c = 3.650 Å
   Mn (0.250, 0.250, 0.000): 6 S at 2.60 Å
   Sn (0.500, 0.000, 0.500): 6 S at 2.53–2.55 Å
   S (0.000, 0.257, 0.500): 1 Sn at 2.53 Å, 4 Mn at 2.60 Å
   S (0.742, 0.000, 0.000): 2 Sn at 2.55 Å, 2 Mn at 2.61 Å
C) P2/m, 139.2 Å³ per formula unit, energy above the lowest 166 meV/atom; a = 6.315 Å, b = 3.582 Å, c = 6.483 Å, β = 108.4 °
   Mn (0.500, 0.000, 0.500): 6 S at 2.55 Å
   Mn (0.000, 0.500, 0.500): 6 S at 2.42–2.66 Å
   Sn (0.000, 0.000, 0.000): 6 S at 2.63–2.66 Å
   S (0.222, 0.000, 0.713): 3 Mn at 2.42–2.55 Å, 1 Sn at 2.66 Å
   S (0.264, 0.500, 0.251): 3 Mn at 2.55–2.66 Å, 2 Sn at 2.63 Å

---

Sn2N2O polymorphs (±0.8 kcal/mol)

1) P-3m1, 67.5 Å³ per formula unit, energy above the lowest 0.3 kcal/mol
   Sn: 3 to 6 N at 2.06–2.18 Å, 0 to 3 O at 2.08 Å
   N: 4 Sn at 2.06–2.18 Å
   O: 3 Sn at 2.08 Å

2) P1, 74.3 Å³ per formula unit, energy above the lowest 39.0 kcal/mol
   Sn: 0 to 4 O at 1.98–2.80 Å, 1 to 6 N at 1.97–2.60 Å
   N: 3 to 4 Sn at 1.97–2.60 Å
   O: 2 to 4 Sn at 1.98–2.80 Å

3) P1, 63.1 Å³ per formula unit, energy above the lowest 3.5 kcal/mol
   Sn: 2 to 5 N at 2.06–2.24 Å, 1 to 4 O at 2.04–2.56 Å
   N: 4 Sn at 2.06–2.24 Å
   O: 4 Sn at 2.04–2.56 Å

4) P1, 63.3 Å³ per formula unit, energy above the lowest 4.2 kcal/mol
   Sn: 3 to 5 N at 2.04–2.23 Å, 1 to 3 O at 2.08–2.51 Å
   N: 4 Sn at 2.04–2.23 Å
   O: 4 Sn at 2.08–2.51 Å

5) P1, 63.2 Å³ per formula unit, energy above the lowest 3.8 kcal/mol
   Sn: 2 to 6 N at 2.05–2.26 Å, 0 to 4 O at 2.07–2.46 Å
   N: 4 Sn at 2.05–2.26 Å
   O: 4 Sn at 2.07–2.46 Å

6) P1, 83.5 Å³ per formula unit, energy above the lowest 32.3 kcal/mol
   Sn: 0 to 4 N at 1.94–2.89 Å, 0 to 4 O at 1.95–2.90 Å
   N: 0 to 4 Sn at 1.94–2.89 Å, 0 to 1 N at 1.10 Å
   O: 3 to 4 Sn at 1.95–2.90 Å

7) I4_1/amd, 67.6 Å³ per formula unit, energy above the lowest 0.0 kcal/mol
   Sn: 0 to 2 O at 2.08 Å, 4 N at 2.06–2.18 Å
   N: 4 Sn at 2.06–2.18 Å
   O: 3 Sn at 2.08 Å

8) P1, 63.0 Å³ per formula unit, energy above the lowest 2.5 kcal/mol
   Sn: 3 to 5 N at 2.04–2.22 Å, 1 to 3 O at 2.07–2.39 Å
   N: 4 Sn at 2.04–2.22 Å
   O: 4 Sn at 2.07–2.39 Å

---

Numbers of N neighbours of Sn, 146 sites with N alone

- 1: share 5%
- 2: share 14%
- 3: share 27%
- 4: share 33%
- 5: share 3%
- 6: share 16%